Crystal structures (computed, ±1.2 kcal/mol per atom)

### V2HO4
Space group Pm (No. 6), 7 atoms in the conventional cell
Cell: a = 4.482 Å, b = 2.950 Å, c = 4.746 Å, β = 93.08 °
V ×1 at 0.0131 0.0000 0.9999; neighbours 6 O at 1.92–2.04 Å
V ×1 at 0.4813 0.5000 0.5328; neighbours 6 O at 1.78–2.19 Å
H ×1 at 0.5820 0.5000 0.0457; neighbours 1 O at 0.98 Å
O ×1 at 0.7638 0.5000 0.1697; neighbours 1 H at 0.98 Å, 3 V at 2.04–2.19 Å
O ×1 at 0.2428 0.5000 0.8205; neighbours 3 V at 1.78–2.01 Å
O ×1 at 0.2930 0.0000 0.3219; neighbours 3 V at 1.92–1.95 Å
O ×1 at 0.7261 0.0000 0.6768; neighbours 3 V at 1.94 Å
Volume 62.6 Å³ per formula unit, formation energy −357 kcal/mol

### NaAlZrP2SO12
Space group Cc (No. 9), 72 atoms in the conventional cell
Cell: a = 14.829 Å, b = 8.539 Å, c = 8.967 Å, β = 125.08 °
Na ×4 at 0.2615 0.2772 0.4883; neighbours 6 O at 2.30–2.92 Å
Zr ×4 at 0.3903 0.2501 0.9270; neighbours 6 O at 1.99–2.08 Å
Al ×4 at 0.0998 0.2671 0.0651; neighbours 6 O at 1.82–2.14 Å
P ×4 at 0.0108 0.4607 0.2580; neighbours 4 O at 1.51–1.54 Å
P ×4 at 0.3521 0.3774 0.2508; neighbours 4 O at 1.52–1.55 Å
S ×4 at 0.1390 0.9146 0.2548; neighbours 4 O at 1.45–1.48 Å
O ×4 at 0.9410 0.5626 0.0885; neighbours 1 P at 1.53 Å, 1 Zr at 1.99 Å
O ×4 at 0.0438 0.8515 0.0837; neighbours 1 S at 1.47 Å, 1 Zr at 2.06 Å
O ×4 at 0.8505 0.8577 0.0800; neighbours 1 P at 1.53 Å, 1 Zr at 2.00 Å
O ×4 at 0.5754 0.9402 0.9287; neighbours 1 P at 1.51 Å, 1 Al at 1.82 Å
O ×4 at 0.4584 0.6841 0.9201; neighbours 1 P at 1.52 Å, 1 Al at 1.86 Å
O ×4 at 0.6399 0.6300 0.9114; neighbours 1 S at 1.45 Å, 1 Al at 2.14 Å
O ×4 at 0.4292 0.1488 0.7614; neighbours 1 P at 1.54 Å, 1 Zr at 2.07 Å, 1 Na at 2.53 Å
O ×4 at 0.3402 0.4442 0.7631; neighbours 1 P at 1.55 Å, 1 Zr at 2.05 Å, 1 Na at 2.48 Å
O ×4 at 0.2341 0.1523 0.7631; neighbours 1 S at 1.48 Å, 1 Zr at 2.08 Å, 1 Na at 2.92 Å
O ×4 at 0.0897 0.3642 0.2393; neighbours 1 P at 1.52 Å, 1 Al at 1.85 Å, 1 Na at 2.34 Å
O ×4 at 0.1411 0.0839 0.2417; neighbours 1 S at 1.45 Å, 1 Al at 2.05 Å, 1 Na at 2.50 Å
O ×4 at 0.2534 0.2946 0.2249; neighbours 1 P at 1.52 Å, 1 Al at 1.88 Å, 1 Na at 2.30 Å
Volume 232.3 Å³ per formula unit, formation energy −1123 kcal/mol

### MgTmS3
Space group R-3 (No. 148), 30 atoms in the conventional cell
Cell: a = 6.678 Å, c = 17.098 Å
Tm ×6 at 0.3333 0.6667 0.0155; neighbours 6 S at 2.64–2.70 Å
Mg ×6 at 0.0000 0.0000 0.1498; neighbours 6 S at 2.51–2.67 Å
S ×18 at 0.3164 0.0109 0.2484; neighbours 2 Mg at 2.51–2.67 Å, 2 Tm at 2.64–2.70 Å
Volume 110.1 Å³ per formula unit, formation energy −179 kcal/mol
Same arrangement of atoms: CrFeO3, MgTbSe3, CoSnO3, CuAlO3

### Ca2DyFeO6
Space group Fm-3m (No. 225), 40 atoms in the conventional cell
Cell: a = 7.928 Å
Ca ×8 at 0.2500 0.2500 0.2500; neighbours 12 O at 2.81 Å
Dy ×4 at 0.0000 0.0000 0.0000; neighbours 6 O at 2.14 Å
Fe ×4 at 0.5000 0.0000 0.0000; neighbours 6 O at 1.83 Å
O ×24 at 0.7695 0.5000 0.0000; neighbours 1 Fe at 1.83 Å, 1 Dy at 2.14 Å, 4 Ca at 2.81 Å
Volume 124.6 Å³ per formula unit, formation energy −596 kcal/mol
Same arrangement of atoms: Rb2NaLaCl6, Ba2ZnReO6, Cs2NaErCl6, Ba2ZnOsO6

---

Crystal structures (±0.05 eV per atom)

### YbHgPb
Space group P6_3mc (No. 186), 6 atoms in the conventional cell
Cell: a = 4.866 Å, c = 7.743 Å
Yb ×2 at 0.0000 0.0000 0.5089; neighbours 6 Hg at 3.16–3.71 Å, 6 Pb at 3.26–3.58 Å, 2 Yb at 3.87 Å
Hg ×2 at 0.6667 0.3333 0.6955; neighbours 4 Pb at 2.91–3.10 Å, 6 Yb at 3.16–3.71 Å
Pb ×2 at 0.3333 0.6667 0.7956; neighbours 4 Hg at 2.91–3.10 Å, 6 Yb at 3.26–3.58 Å
Volume 79.4 Å³ per formula unit, formation energy -1.63 eV per formula unit
Same arrangement of atoms: SrHgSn, CaZnSn, CaHgSn, CaHgPb

---

### FeGa
Space group P-6m2 (No. 187), 2 atoms in the conventional cell
Cell: a = 2.736 Å, c = 4.067 Å
Ga ×1 at 0.6667 0.3333 0.5000; neighbours 6 Fe at 2.57 Å, 6 Ga at 2.74 Å
Fe ×1 at 0.3333 0.6667 0.0000; neighbours 6 Ga at 2.57 Å, 6 Fe at 2.74 Å
Volume 26.4 Å³ per formula unit, formation energy -0.13 eV per formula unit
Same arrangement of atoms: AgZn, LiPt, AuCd, YEr